Relaxed crystal structures (calculated, ±0.03 eV/atom)

### Li2AgF3
Space group Pnnm (No. 58), 12 atoms in the conventional cell
Cell: a = 5.025 Å, b = 8.935 Å, c = 2.815 Å
Li ×4 at 0.5132 0.8378 0.0000
Ag ×2 at 0.0000 0.0000 0.5000
F ×2 at 0.5000 0.0000 0.5000
F ×4 at 0.8765 0.7912 0.0000
Volume 63.2 Å³ per formula unit, formation energy -2.431 eV/atom

### LiAgF2
Space group Cc (No. 9), 16 atoms in the conventional cell
Cell: a = 7.290 Å, b = 7.396 Å, c = 5.207 Å, β = 134.19 °
Li ×4 at 0.6881 0.1248 0.5003
Ag ×4 at 0.1920 0.8753 0.0008
F ×4 at 0.0218 0.8359 0.4225
F ×4 at 0.5996 0.0865 0.0765
Volume 50.3 Å³ per formula unit, formation energy -2.083 eV/atom

### LiAg2F4
Space group P2_1 (No. 4), 14 atoms in the conventional cell
Cell: a = 3.291 Å, b = 10.024 Å, c = 5.403 Å, β = 98.93 °
Li ×2 at 0.3006 0.2149 0.7350
Ag ×2 at 0.6901 0.0747 0.2942
Ag ×2 at 0.0515 0.3915 0.1990
F ×2 at 0.3694 0.0379 0.5910
F ×2 at 0.5731 0.8883 0.1340
F ×2 at 0.9813 0.6424 0.9852
F ×2 at 0.8098 0.2503 0.4919
Volume 88.0 Å³ per formula unit, formation energy -1.675 eV/atom

### LiAg2F6
Space group P1 (No. 1), 9 atoms in the conventional cell
Cell: a = 4.666 Å, b = 5.107 Å, c = 5.230 Å, α = 70.64 °, β = 89.61 °, γ = 89.56 °
Li ×1 at 0.7978 0.9986 0.0381
Ag ×1 at 0.2763 0.3321 0.3211
Ag ×1 at 0.7742 0.6680 0.6645
F ×1 at 0.9993 0.6599 0.3525
F ×1 at 0.5398 0.3658 0.6425
F ×1 at 0.5302 0.0216 0.2917
F ×1 at 0.0011 0.9557 0.7079
F ×1 at 0.0242 0.2950 0.0234
F ×1 at 0.5569 0.7033 0.9584
Volume 117.6 Å³ per formula unit, formation energy -1.470 eV/atom

### LiAg2F4
Space group I-4 (No. 82), 14 atoms in the conventional cell
Cell: a = 5.565 Å, c = 6.486 Å
Li ×2 at 0.0000 0.5000 0.7500
Ag ×2 at 0.5000 0.5000 0.5000
Ag ×2 at 0.0000 0.5000 0.2500
F ×8 at 0.7540 0.2641 0.7686
Volume 100.4 Å³ per formula unit, formation energy -1.549 eV/atom

### LiAgF4
Space group P2_1/c (No. 14), 24 atoms in the conventional cell
Cell: a = 7.400 Å, b = 5.145 Å, c = 7.335 Å, β = 101.87 °
Li ×4 at 0.3476 0.7342 0.1744
Ag ×4 at 0.1846 0.2420 0.3201
F ×4 at 0.0726 0.5789 0.1851
F ×4 at 0.1875 0.0706 0.0692
F ×4 at 0.3074 0.9103 0.4221
F ×4 at 0.4246 0.4146 0.3058
Volume 68.3 Å³ per formula unit, formation energy -1.592 eV/atom

### LiAgF3
Space group P6_122 (No. 178), 30 atoms in the conventional cell
Cell: a = 5.281 Å, c = 14.581 Å
Li ×6 at 0.0703 0.0351 0.5833
Ag ×6 at 0.6931 0.3863 0.7500
F ×6 at 0.0000 0.7336 0.8333
F ×12 at 0.3441 0.0625 0.6773
Volume 58.7 Å³ per formula unit, formation energy -1.915 eV/atom
Same arrangement of atoms: LiCuF3

### Li2AgF4
Space group R-3 (No. 148), 126 atoms in the conventional cell
Cell: a = 13.577 Å, c = 10.462 Å
Li ×18 at 0.8962 0.5364 0.2557
Li ×18 at 0.0958 0.4742 0.0845
Ag ×18 at 0.1983 0.7456 0.9274
F ×18 at 0.9750 0.3342 0.0644
F ×18 at 0.8925 0.4587 0.3975
F ×18 at 0.1561 0.5311 0.9159
F ×18 at 0.0989 0.5601 0.2152
Volume 92.8 Å³ per formula unit, formation energy -2.243 eV/atom